Relaxed crystal structures (computed, from a machine-learned potential, ±0.03 eV per atom)

SrTb2Fe2O7
Space group P4_2/mnm (No. 136), 48 atoms in the conventional cell
Cell: a = 5.492 Å, c = 19.464 Å
Sr ×4 at 0.2603 0.2603 0.0000; neighbours 12 O at 2.57–3.22 Å
Tb ×8 at 0.2752 0.2752 0.1828; neighbours 7 O at 2.19–2.50 Å
Fe ×8 at 0.2584 0.2584 0.4013; neighbours 6 O at 1.94–2.24 Å
O ×4 at 0.7074 0.7074 0.5000; neighbours 2 Fe at 1.94 Å, 4 Sr at 2.59–2.94 Å
O ×8 at 0.1885 0.1885 0.2898; neighbours 3 Tb at 2.19–2.34 Å, 1 Fe at 2.24 Å
O ×8 at 0.0000 0.5000 0.1098; neighbours 2 Fe at 1.95 Å, 2 Tb at 2.41 Å, 2 Sr at 2.89 Å
O ×4 at 0.0000 0.0000 0.1288; neighbours 2 Fe at 1.97 Å, 2 Tb at 2.38 Å, 2 Sr at 3.22 Å
O ×4 at 0.0000 0.0000 0.4090; neighbours 2 Fe at 2.01 Å, 2 Tb at 2.50 Å, 2 Sr at 2.57 Å
Volume 146.8 Å³ per formula unit, formation energy -34.93 eV per formula unit
Same arrangement of atoms: BaSm2Sc2O7, BaNd2Sc2O7, BaGd2Sc2O7, BaLa2In2O7

Sr3Fe2TeO9
Space group P-3m1 (No. 164), 15 atoms in the conventional cell
Cell: a = 5.549 Å, c = 6.830 Å
Sr ×1 at 0.0000 0.0000 0.5000; neighbours 12 O at 2.77–2.80 Å
Sr ×2 at 0.3333 0.6667 0.8220; neighbours 12 O at 2.72–2.84 Å
Fe ×2 at 0.6667 0.3333 0.6501; neighbours 6 O at 1.90–2.09 Å
Te ×1 at 0.0000 0.0000 0.0000; neighbours 6 O at 1.90 Å
O ×3 at 0.5000 0.0000 0.5000; neighbours 2 Fe at 1.90 Å, 4 Sr at 2.72–2.77 Å
O ×6 at 0.8379 0.6758 0.8398; neighbours 1 Te at 1.90 Å, 1 Fe at 2.09 Å, 4 Sr at 2.78–2.84 Å
Volume 182.1 Å³ per formula unit, formation energy -35.53 eV per formula unit
Same arrangement of atoms: Sr3ZnTa2O9, Ba3In2UO9, Ba3MnTa2O9, Ba3In2MoO9


Relaxed crystal structures (±0.04 eV/atom)

### Sr2FeTiO6
Space group Cmmm (No. 65), 80 atoms in the conventional cell
Cell: a = 15.335 Å, b = 15.476 Å, c = 3.869 Å
Sr ×8 at 0.3780 0.8751 0.0000; neighbours 12 O at 2.69–2.76 Å
Sr ×8 at 0.8777 0.1252 0.0000; neighbours 12 O at 2.69–2.79 Å
Ti ×4 at 0.2500 0.7500 0.5000; neighbours 6 O at 1.93–1.95 Å
Ti ×4 at 0.7508 0.0000 0.5000; neighbours 6 O at 1.88–2.01 Å
Fe ×2 at 0.5000 0.0000 0.5000; neighbours 6 O at 1.84–1.99 Å
Fe ×4 at 0.0000 0.7506 0.5000; neighbours 6 O at 1.88–1.93 Å
Fe ×2 at 0.0000 0.0000 0.5000; neighbours 6 O at 1.93–1.97 Å
O ×8 at 0.3773 0.7485 0.5000; neighbours 1 Fe at 1.88 Å, 1 Ti at 1.95 Å, 4 Sr at 2.72–2.75 Å
O ×4 at 0.8734 0.0000 0.5000; neighbours 1 Ti at 1.88 Å, 1 Fe at 1.94 Å, 4 Sr at 2.74 Å
O ×4 at 0.3801 0.0000 0.5000; neighbours 1 Fe at 1.84 Å, 1 Ti at 2.01 Å, 4 Sr at 2.73 Å
O ×8 at 0.2522 0.8749 0.5000; neighbours 2 Ti at 1.93 Å, 4 Sr at 2.73–2.78 Å
O ×4 at 0.2500 0.7500 0.0000; neighbours 2 Ti at 1.93 Å, 4 Sr at 2.75 Å
O ×4 at 0.7468 0.0000 0.0000; neighbours 2 Ti at 1.94 Å, 4 Sr at 2.72–2.79 Å
O ×4 at 0.5000 0.8713 0.5000; neighbours 2 Fe at 1.89–1.99 Å, 4 Sr at 2.69 Å
O ×4 at 0.0000 0.1273 0.5000; neighbours 2 Fe at 1.89–1.97 Å, 4 Sr at 2.69 Å
O ×4 at 0.0000 0.2495 0.0000; neighbours 2 Fe at 1.93 Å, 4 Sr at 2.69 Å
O ×2 at 0.0000 0.0000 0.0000; neighbours 2 Fe at 1.93 Å, 4 Sr at 2.70 Å
O ×2 at 0.5000 0.0000 0.0000; neighbours 2 Fe at 1.93 Å, 4 Sr at 2.69 Å
Volume 114.8 Å³ per formula unit, formation energy -2.854 eV/atom

---

### Sr2FeTiO6
Space group I4/mmm (No. 139), 20 atoms in the conventional cell
Cell: a = 5.379 Å, c = 7.979 Å
Sr ×4 at 0.5000 0.0000 0.7500; neighbours 12 O at 2.69–2.76 Å
Ti ×2 at 0.5000 0.5000 0.0000; neighbours 6 O at 1.90–1.96 Å
Fe ×2 at 0.0000 0.0000 0.0000; neighbours 6 O at 1.84–2.09 Å
O ×8 at 0.2421 0.2421 0.0000; neighbours 1 Fe at 1.84 Å, 1 Ti at 1.96 Å, 4 Sr at 2.76 Å
O ×4 at 0.5000 0.5000 0.7621; neighbours 1 Ti at 1.90 Å, 1 Fe at 2.09 Å, 4 Sr at 2.69 Å
Volume 115.4 Å³ per formula unit, formation energy -2.825 eV/atom

---

### TlSr4Fe2O9
Space group Imm2 (No. 44), 32 atoms in the conventional cell
Cell: a = 3.762 Å, b = 30.235 Å, c = 3.775 Å
Sr ×4 at 0.0000 0.5820 0.9994; neighbours 9 O at 2.50–2.74 Å
Sr ×4 at 0.0000 0.7051 0.0018; neighbours 9 O at 2.48–2.68 Å
Tl ×2 at 0.5000 0.5000 0.4362; neighbours 6 O at 2.08–3.06 Å
Fe ×4 at 0.5000 0.6482 0.5018; neighbours 6 O at 1.89–2.42 Å
O ×4 at 0.5000 0.5680 0.5164; neighbours 1 Tl at 2.08 Å, 1 Fe at 2.42 Å, 4 Sr at 2.65–2.74 Å
O ×4 at 0.0000 0.6427 0.5009; neighbours 2 Fe at 1.89 Å, 4 Sr at 2.63–2.67 Å
O ×4 at 0.5000 0.6426 0.0019; neighbours 2 Fe at 1.89 Å, 4 Sr at 2.63–2.67 Å
O ×4 at 0.5000 0.7127 0.5020; neighbours 1 Fe at 1.95 Å, 5 Sr at 2.48–2.68 Å
O ×2 at 0.0000 0.5000 0.0740; neighbours 4 Tl at 2.33–3.06 Å, 2 Sr at 2.50 Å
Volume 214.7 Å³ per formula unit, formation energy -2.342 eV/atom

---

### Sr3Fe2UO9
Space group Immm (No. 71), 60 atoms in the conventional cell
Cell: a = 5.655 Å, b = 8.097 Å, c = 17.165 Å
Sr ×4 at 0.5000 0.2760 0.5000; neighbours 12 O at 2.70–3.03 Å
Sr ×8 at 0.0000 0.7321 0.6509; neighbours 12 O at 2.60–3.19 Å
U ×4 at 0.5000 0.0000 0.6689; neighbours 6 O at 2.04–2.06 Å
Fe ×2 at 0.0000 0.0000 0.5000; neighbours 6 O at 2.00 Å
Fe ×4 at 0.5000 0.5000 0.6599; neighbours 6 O at 1.94–2.04 Å
Fe ×2 at 0.5000 0.0000 0.0000; neighbours 6 O at 2.00–2.05 Å
O ×4 at 0.5000 0.7471 0.0000; neighbours 2 Fe at 2.00–2.05 Å, 4 Sr at 2.60–2.84 Å
O ×8 at 0.5000 0.7458 0.6634; neighbours 1 Fe at 1.99 Å, 1 U at 2.06 Å, 4 Sr at 2.81–3.19 Å
O ×8 at 0.7568 0.0000 0.5844; neighbours 1 Fe at 2.00 Å, 1 U at 2.05 Å, 4 Sr at 2.81–3.03 Å
O ×8 at 0.2499 0.5000 0.7453; neighbours 1 Fe at 2.04 Å, 1 U at 2.04 Å, 4 Sr at 2.86–3.14 Å
O ×8 at 0.7498 0.0000 0.9177; neighbours 2 Fe at 1.94–2.00 Å, 4 Sr at 2.63–2.70 Å
Volume 196.5 Å³ per formula unit, formation energy -2.850 eV/atom

---

### Sr2FeWO6
Space group I4/m (No. 87), 20 atoms in the conventional cell
Cell: a = 5.549 Å, c = 8.031 Å
Sr ×4 at 0.5000 0.0000 0.2500; neighbours 12 O at 2.59–3.05 Å
Fe ×2 at 0.5000 0.5000 0.0000; neighbours 6 O at 2.07–2.09 Å
W ×2 at 0.0000 0.0000 0.0000; neighbours 6 O at 1.91 Å
O ×4 at 0.0000 0.0000 0.2391; neighbours 1 W at 1.92 Å, 1 Fe at 2.09 Å, 4 Sr at 2.78 Å
O ×8 at 0.2179 0.3021 0.5000; neighbours 1 W at 1.91 Å, 1 Fe at 2.07 Å, 4 Sr at 2.59–3.05 Å
Volume 123.6 Å³ per formula unit, formation energy -2.696 eV/atom

---

### Sr2FeWO6
Space group Fm-3m (No. 225), 40 atoms in the conventional cell
Cell: a = 7.911 Å
Sr ×8 at 0.2500 0.7500 0.7500; neighbours 12 O at 2.80 Å
Fe ×4 at 0.0000 0.0000 0.0000; neighbours 6 O at 2.04 Å
W ×4 at 0.0000 0.5000 0.0000; neighbours 6 O at 1.91 Å
O ×24 at 0.0000 0.7417 0.0000; neighbours 1 W at 1.91 Å, 1 Fe at 2.04 Å, 4 Sr at 2.80 Å
Volume 123.8 Å³ per formula unit, formation energy -2.686 eV/atom

---

### Sr2YFe3O8
Space group P4/mmm (No. 123), 14 atoms in the conventional cell
Cell: a = 3.840 Å, c = 11.668 Å
Sr ×2 at 0.5000 0.5000 0.1528; neighbours 12 O at 2.62–3.28 Å
Y ×1 at 0.5000 0.5000 0.5000; neighbours 8 O at 2.37 Å
Fe ×2 at 0.0000 0.0000 0.3365; neighbours 5 O at 1.83–1.99 Å
Fe ×1 at 0.0000 0.0000 0.0000; neighbours 6 O at 1.92–2.10 Å
O ×2 at 0.0000 0.0000 0.1797; neighbours 2 Fe at 1.83–2.10 Å, 4 Sr at 2.73 Å
O ×4 at 0.0000 0.5000 0.3808; neighbours 2 Fe at 1.99 Å, 2 Y at 2.37 Å, 2 Sr at 3.28 Å
O ×2 at 0.0000 0.5000 0.0000; neighbours 2 Fe at 1.92 Å, 4 Sr at 2.62 Å
Volume 172.0 Å³ per formula unit, formation energy -2.608 eV/atom

---

### SrZn2Fe16O27
Space group P6_3/mmc (No. 194), 92 atoms in the conventional cell
Cell: a = 5.882 Å, c = 32.577 Å
Sr ×2 at 0.0000 0.0000 0.7500; neighbours 12 O at 2.78–2.94 Å
Zn ×4 at 0.0000 0.0000 0.5566; neighbours 4 O at 1.94–1.97 Å
Fe ×4 at 0.6667 0.3333 0.0944; neighbours 4 O at 1.89–1.92 Å
Fe ×12 at 0.3277 0.1639 0.6516; neighbours 6 O at 1.92–2.12 Å
Fe ×2 at 0.6667 0.3333 0.7500; neighbours 5 O at 1.85–2.24 Å
Fe ×4 at 0.6667 0.3333 0.5746; neighbours 6 O at 1.99–2.02 Å
Fe ×4 at 0.6667 0.3333 0.2086; neighbours 6 O at 1.96–2.05 Å
Fe ×6 at 0.0000 0.5000 0.5000; neighbours 6 O at 1.99–2.05 Å
O ×12 at 0.3615 0.1807 0.5349; neighbours 1 Zn at 1.97 Å, 3 Fe at 1.99–2.02 Å
O ×6 at 0.0298 0.5149 0.7500; neighbours 3 Fe at 1.85–2.05 Å, 2 Sr at 2.94 Å
O ×12 at 0.3248 0.1624 0.1813; neighbours 3 Fe at 1.92–1.96 Å, 1 Sr at 2.78 Å
O ×4 at 0.6667 0.3333 0.0354; neighbours 4 Fe at 1.92–2.05 Å
O ×12 at 0.9790 0.4895 0.6111; neighbours 4 Fe at 1.89–2.12 Å
O ×4 at 0.0000 0.0000 0.6160; neighbours 1 Zn at 1.94 Å, 3 Fe at 2.03 Å
O ×4 at 0.6667 0.3333 0.6811; neighbours 4 Fe at 1.98–2.24 Å
Volume 488.0 Å³ per formula unit, formation energy -1.805 eV/atom